Relaxed crystal structures (calculated, ±5 kJ/mol per atom)

### Ba2CdAs2
Space group Cmc2_1 (No. 36), 20 atoms in the conventional cell
Cell: a = 4.573 Å, b = 17.319 Å, c = 8.041 Å
Ba ×4; neighbours 5 As at 3.21–3.39 Å, 3 Cd at 3.81–3.90 Å, 10 Ba at 3.94–5.18 Å
Ba ×4; neighbours 6 As at 3.17–4.08 Å, 4 Cd at 3.45–3.75 Å, 8 Ba at 3.94–5.18 Å
Cd ×4; neighbours 4 As at 2.73–2.93 Å, 7 Ba at 3.45–3.90 Å
As ×4; neighbours 2 Cd at 2.87–2.93 Å, 6 Ba at 3.28–3.39 Å
As ×4; neighbours 2 Cd at 2.73 Å, 5 Ba at 3.17–4.08 Å
Volume 159.2 Å³ per formula unit, formation energy -539 kJ/mol

### LiBa2Mn2P4O14
Space group P1 (No. 1), 23 atoms in the conventional cell
Cell: a = 5.583 Å, b = 7.327 Å, c = 7.740 Å, α = 79.66 °, β = 72.62 °, γ = 89.00 °
Ba ×1; neighbours 10 O at 2.75–3.61 Å
Ba ×1; neighbours 10 O at 2.68–3.56 Å
Li ×1; neighbours 4 O at 1.98–2.14 Å
Mn ×1; neighbours 5 O at 2.15–2.32 Å
Mn ×1; neighbours 5 O at 2.07–2.25 Å
P ×1; neighbours 4 O at 1.52–1.62 Å
P ×1; neighbours 4 O at 1.51–1.61 Å
P ×1; neighbours 4 O at 1.50–1.59 Å
P ×1; neighbours 4 O at 1.50–1.61 Å
O ×1; neighbours 1 P at 1.53 Å, 1 Li at 2.14 Å, 1 Mn at 2.18 Å, 1 Ba at 2.77 Å
O ×1; neighbours 1 P at 1.53 Å, 1 Li at 2.04 Å, 1 Mn at 2.16 Å, 1 Ba at 2.76 Å
O ×1; neighbours 1 P at 1.50 Å, 1 Mn at 2.23 Å, 1 Ba at 2.80 Å
O ×1; neighbours 1 P at 1.50 Å, 1 Mn at 2.32 Å, 1 Ba at 2.75 Å
O ×1; neighbours 1 P at 1.52 Å, 1 Mn at 2.07 Å, 1 Ba at 2.68 Å
O ×1; neighbours 1 P at 1.53 Å, 1 Li at 2.04 Å, 1 Mn at 2.15 Å, 1 Ba at 2.77 Å
O ×1; neighbours 2 P at 1.59–1.62 Å
O ×1; neighbours 2 P at 1.61 Å
O ×1; neighbours 1 P at 1.53 Å, 1 Mn at 2.17 Å, 2 Ba at 2.83–3.00 Å
O ×1; neighbours 1 P at 1.53 Å, 1 Mn at 2.20 Å, 2 Ba at 2.84–2.94 Å
O ×1; neighbours 1 P at 1.53 Å, 1 Li at 1.98 Å, 1 Mn at 2.25 Å, 2 Ba at 3.04–3.61 Å
O ×1; neighbours 1 P at 1.52 Å, 1 Mn at 2.17 Å, 2 Ba at 2.88–3.56 Å
O ×1; neighbours 1 P at 1.51 Å, 3 Ba at 2.84–3.02 Å
O ×1; neighbours 1 P at 1.52 Å, 3 Ba at 2.85–2.92 Å
Volume 297.0 Å³ per formula unit, formation energy -5986 kJ/mol

### C
Space group Fm-3 (No. 202), 240 atoms in the conventional cell
Cell: a = 14.067 Å
C ×96; neighbours 3 C at 1.39–1.45 Å
C ×96; neighbours 3 C at 1.39–1.45 Å
C ×48; neighbours 3 C at 1.39–1.45 Å
Volume 11.6 Å³ per formula unit, formation energy 41 kJ/mol

### MgSnO3
Space group Amm2 (No. 38), 10 atoms in the conventional cell
Cell: a = 3.327 Å, b = 3.961 Å, c = 9.998 Å
Mg ×2; neighbours 6 O at 2.05–2.21 Å
Sn ×2; neighbours 5 O at 1.92–2.03 Å
O ×2; neighbours 2 Sn at 2.03 Å, 2 Mg at 2.21 Å
O ×2; neighbours 1 Sn at 1.92 Å, 2 Mg at 2.05 Å
O ×2; neighbours 2 Sn at 2.02 Å, 2 Mg at 2.12 Å
Volume 65.9 Å³ per formula unit, formation energy -1103 kJ/mol

### K3Sb7Se3O12
Space group P2_1 (No. 4), 50 atoms in the conventional cell
Cell: a = 14.444 Å, b = 5.534 Å, c = 14.566 Å, β = 119.00 °
K ×2; neighbours 9 O at 2.70–3.11 Å, 1 Se at 3.63 Å
K ×2; neighbours 9 O at 2.74–3.12 Å, 1 Se at 3.57 Å
K ×2; neighbours 10 O at 2.71–3.40 Å, 1 Se at 3.71 Å
Sb ×2; neighbours 3 O at 1.96–1.98 Å
Sb ×2; neighbours 3 O at 1.96 Å
Sb ×2; neighbours 3 O at 1.96 Å
Sb ×2; neighbours 3 O at 1.95 Å
Sb ×2; neighbours 3 O at 1.95 Å
Sb ×2; neighbours 3 O at 1.94–1.96 Å
Sb ×2; neighbours 3 Se at 2.49 Å
Se ×2; neighbours 1 Sb at 2.50 Å, 1 K at 3.63 Å
Se ×2; neighbours 1 Sb at 2.49 Å, 1 K at 3.57 Å
Se ×2; neighbours 1 Sb at 2.50 Å, 1 K at 3.71 Å
O ×2; neighbours 2 Sb at 1.96–1.98 Å, 2 K at 2.98–3.08 Å
O ×2; neighbours 2 Sb at 1.95 Å, 2 K at 2.96–3.11 Å
O ×2; neighbours 2 Sb at 1.94–1.97 Å, 2 K at 3.01–3.12 Å
O ×2; neighbours 2 O at 1.35 Å, 4 K at 3.02–3.40 Å
O ×2; neighbours 1 O at 1.35 Å, 3 K at 2.70–2.79 Å
O ×2; neighbours 1 O at 1.35 Å, 3 K at 2.73–2.80 Å
O ×2; neighbours 2 Sb at 1.96 Å, 2 K at 2.85–2.88 Å
O ×2; neighbours 2 Sb at 1.96 Å, 2 K at 2.88 Å
O ×2; neighbours 2 Sb at 1.96 Å, 2 K at 2.88–2.95 Å
O ×2; neighbours 2 Sb at 1.95 Å, 2 K at 2.79–2.87 Å
O ×2; neighbours 2 Sb at 1.95 Å, 2 K at 2.84–2.92 Å
O ×2; neighbours 2 Sb at 1.95–1.97 Å, 2 K at 2.88 Å
Volume 509.1 Å³ per formula unit, formation energy -2892 kJ/mol

### DyCoRhSi2
Space group I-4m2 (No. 119), 10 atoms in the conventional cell
Cell: a = 3.947 Å, c = 9.844 Å
Dy ×2; neighbours 10 Si at 3.05–3.70 Å, 4 Rh at 3.15 Å, 4 Co at 3.15 Å, 4 Dy at 3.95 Å
Co ×2; neighbours 4 Si at 2.33 Å, 4 Rh at 2.79 Å, 4 Dy at 3.15 Å
Si ×4; neighbours 2 Rh at 2.33 Å, 2 Co at 2.33 Å, 1 Si at 2.44 Å, 5 Dy at 3.05–3.70 Å
Rh ×2; neighbours 4 Si at 2.33 Å, 4 Co at 2.79 Å, 4 Dy at 3.15 Å
Volume 76.7 Å³ per formula unit, formation energy -464 kJ/mol
Same arrangement of atoms: UCoCuGe2, UMnFeSi2, CeCoCuSi2, UCoCuSi2

### AlSnO3
Space group P1 (No. 1), 30 atoms in the conventional cell
Cell: a = 5.282 Å, b = 6.057 Å, c = 11.720 Å, α = 89.77 °, β = 86.32 °, γ = 78.15 °
Al ×1; neighbours 5 O at 1.83–1.93 Å
Al ×1; neighbours 6 O at 1.87–2.07 Å
Al ×1; neighbours 5 O at 1.78–2.07 Å
Al ×1; neighbours 5 O at 1.79–1.98 Å
Al ×1; neighbours 5 O at 1.74–1.97 Å
Al ×1; neighbours 4 O at 1.73–1.82 Å
Sn ×1; neighbours 5 O at 2.00–2.22 Å, 1 Sn at 2.76 Å
Sn ×1; neighbours 4 O at 2.01–2.10 Å, 1 Sn at 2.77 Å
Sn ×1; neighbours 4 O at 2.06–2.55 Å
Sn ×1; neighbours 5 O at 1.96–2.05 Å
Sn ×1; neighbours 4 O at 2.00–2.10 Å, 1 Sn at 2.76 Å
Sn ×1; neighbours 4 O at 2.01–2.09 Å, 1 Sn at 2.77 Å
O ×1; neighbours 1 Al at 1.98 Å, 2 Sn at 2.09 Å
O ×1; neighbours 3 Sn at 2.00–2.06 Å
O ×1; neighbours 2 Sn at 1.96–2.02 Å, 1 Al at 2.07 Å
O ×1; neighbours 1 Al at 1.97 Å, 2 Sn at 2.01–2.03 Å
O ×1; neighbours 2 Al at 1.86 Å, 1 Sn at 2.06 Å
O ×1; neighbours 1 Al at 1.73 Å, 2 Sn at 1.99–2.22 Å
O ×1; neighbours 2 Al at 1.82–1.99 Å, 2 Sn at 2.01–2.45 Å
O ×1; neighbours 2 Al at 1.81–1.84 Å, 1 Sn at 2.10 Å
O ×1; neighbours 2 Al at 1.87–1.93 Å, 1 Sn at 1.97 Å
O ×1; neighbours 2 Al at 1.78–2.07 Å, 1 Sn at 2.09 Å
O ×1; neighbours 2 Al at 1.93–1.97 Å, 2 Sn at 2.08–2.55 Å
O ×1; neighbours 1 Al at 1.83 Å, 2 Sn at 2.05–2.13 Å
O ×1; neighbours 2 Al at 1.82–1.91 Å, 1 Sn at 2.05 Å
O ×1; neighbours 2 Al at 1.74–1.78 Å, 1 Sn at 2.08 Å
O ×1; neighbours 2 Al at 1.80–1.82 Å, 1 Sn at 2.08 Å
O ×1; neighbours 3 Al at 1.74–1.84 Å
O ×1; neighbours 2 Al at 1.74–1.79 Å, 1 Sn at 2.10 Å
O ×1; neighbours 2 Al at 1.88–1.97 Å, 1 Sn at 2.00 Å
Volume 61.0 Å³ per formula unit, formation energy -1163 kJ/mol

### Be8H34P8N8O33
Space group Cc (No. 9), 364 atoms in the conventional cell
Cell: a = 18.845 Å, b = 18.621 Å, c = 9.447 Å, β = 90.23 °
Be: neighbours 4 O at 1.59–1.65 Å
P: neighbours 4 O at 1.51–1.54 Å
H: neighbours 0 to 1 N at 1.01–1.06 Å, 0 to 1 O at 0.98 Å
N: neighbours 4 H at 1.01–1.06 Å
O: neighbours 0 to 1 P at 1.51–1.54 Å, 0 to 1 Be at 1.59–1.65 Å, 0 to 2 H at 0.98 Å
Volume 828.8 Å³ per formula unit, formation energy -14997 kJ/mol

Relaxed crystal structures (±0.04 eV/atom)

### RbU2F9
Space group Pnma (No. 62), 48 atoms in the conventional cell
Cell: a = 8.711 Å, b = 11.636 Å, c = 7.008 Å
Rb ×4 at 0.4672 0.2500 0.8637; neighbours 11 F at 2.69–3.56 Å
U ×8 at 0.3252 0.4487 0.3499; neighbours 9 F at 2.29–2.38 Å
F ×8 at 0.4920 0.5969 0.4285; neighbours 2 U at 2.29–2.32 Å, 1 Rb at 2.74 Å
F ×8 at 0.2880 0.4071 0.0344; neighbours 2 U at 2.29–2.34 Å, 1 Rb at 2.69 Å
F ×8 at 0.2779 0.6048 0.1500; neighbours 2 U at 2.33–2.37 Å, 2 Rb at 2.79–3.11 Å
F ×8 at 0.0647 0.4229 0.3068; neighbours 2 U at 2.31–2.38 Å, 1 Rb at 3.18 Å
F ×4 at 0.3243 0.2500 0.3402; neighbours 2 U at 2.31 Å, 1 Rb at 3.56 Å
Volume 177.6 Å³ per formula unit, formation energy -3.888 eV/atom

### CeP5O14
Space group P2_1/c (No. 14), 80 atoms in the conventional cell
Cell: a = 8.742 Å, b = 9.021 Å, c = 13.035 Å, β = 90.79 °
Ce ×4 at 0.2775 0.1907 0.9981; neighbours 8 O at 2.42–2.52 Å
P ×4 at 0.6877 0.2471 0.9997; neighbours 4 O at 1.47–1.61 Å
P ×4 at 0.2483 0.5480 0.8357; neighbours 4 O at 1.46–1.56 Å
P ×4 at 0.5115 0.0089 0.2068; neighbours 4 O at 1.47–1.61 Å
P ×4 at 0.2210 0.5527 0.1624; neighbours 4 O at 1.46–1.56 Å
P ×4 at 0.0090 0.0030 0.1758; neighbours 4 O at 1.47–1.62 Å
O ×4 at 0.7996 0.3166 0.9147; neighbours 2 P at 1.56–1.61 Å
O ×4 at 0.5349 0.3161 0.9912; neighbours 1 P at 1.48 Å, 1 Ce at 2.52 Å
O ×4 at 0.7744 0.3062 0.1019; neighbours 2 P at 1.56–1.61 Å
O ×4 at 0.1434 0.5788 0.7409; neighbours 2 P at 1.55–1.62 Å
O ×4 at 0.4150 0.5647 0.7973; neighbours 2 P at 1.55–1.60 Å
O ×4 at 0.2162 0.4117 0.8919; neighbours 1 P at 1.46 Å, 1 Ce at 2.48 Å
O ×4 at 0.4172 0.1201 0.1528; neighbours 1 P at 1.47 Å, 1 Ce at 2.43 Å
O ×4 at 0.6359 0.1014 0.2725; neighbours 2 P at 1.56–1.61 Å
O ×4 at 0.2299 0.4055 0.1168; neighbours 1 P at 1.46 Å, 1 Ce at 2.52 Å
O ×4 at 0.0815 0.5824 0.2323; neighbours 2 P at 1.56–1.61 Å
O ×4 at 0.0755 0.1228 0.1142; neighbours 1 P at 1.47 Å, 1 Ce at 2.42 Å
O ×4 at 0.2901 0.9145 0.0020; neighbours 1 P at 1.47 Å, 1 Ce at 2.49 Å
O ×4 at 0.4129 0.1140 0.8465; neighbours 1 P at 1.47 Å, 1 Ce at 2.42 Å
O ×4 at 0.0841 0.1151 0.8711; neighbours 1 P at 1.47 Å, 1 Ce at 2.45 Å
Volume 257.0 Å³ per formula unit, formation energy -2.668 eV/atom

### Gd3Fe5O12
Space group Ia-3d (No. 230), 160 atoms in the conventional cell
Cell: a = 12.422 Å
Gd ×24 at 0.3750 0.0000 0.7500; neighbours 8 O at 2.37–2.45 Å
Fe ×16 at 0.7500 0.2500 0.7500; neighbours 6 O at 2.02 Å
Fe ×24 at 0.1250 0.0000 0.7500; neighbours 4 O at 1.87 Å
O ×96 at 0.2223 0.9002 0.6937; neighbours 2 Fe at 1.87–2.02 Å, 2 Gd at 2.37–2.45 Å
Volume 239.6 Å³ per formula unit, formation energy -2.556 eV/atom

### CaCl2
Space group Fm-3m (No. 225), 12 atoms in the conventional cell
Cell: a = 6.657 Å
Ca ×4 at 0.0000 0.0000 0.5000; neighbours 8 Cl at 2.88 Å
Cl ×8 at 0.7500 0.2500 0.2500; neighbours 4 Ca at 2.88 Å
Volume 73.8 Å³ per formula unit, formation energy -2.731 eV/atom

### Sn2N2O
Space group P1 (No. 1), 40 atoms in the conventional cell
Cell: a = 8.676 Å, b = 8.681 Å, c = 8.688 Å, α = 109.30 °, β = 109.53 °, γ = 109.42 °
Sn ×1 at 0.0082 0.0025 0.5079; neighbours 4 N at 2.11–2.16 Å, 2 O at 2.19–2.21 Å
Sn ×1 at 0.4580 0.7485 0.2158; neighbours 3 O at 2.07–2.24 Å, 3 N at 2.12–2.15 Å
Sn ×1 at 0.7497 0.7045 0.9678; neighbours 3 O at 2.07–2.39 Å, 3 N at 2.11 Å
Sn ×1 at 0.7494 0.2140 0.4664; neighbours 3 N at 2.05–2.12 Å, 3 O at 2.09–2.30 Å
Sn ×1 at 0.0412 0.2584 0.2912; neighbours 3 O at 2.08–2.26 Å, 3 N at 2.12–2.15 Å
Sn ×1 at 0.2754 0.5252 0.7421; neighbours 5 N at 2.12–2.20 Å, 1 O at 2.39 Å
Sn ×1 at 0.0032 0.5073 0.9959; neighbours 5 N at 2.13–2.20 Å, 1 O at 2.22 Å
Sn ×1 at 0.7813 0.0364 0.7494; neighbours 3 N at 2.05–2.14 Å, 3 O at 2.14–2.22 Å
Sn ×1 at 0.4886 0.4917 0.4983; neighbours 3 O at 2.10–2.16 Å, 3 N at 2.11–2.16 Å
Sn ×1 at 0.4927 1.0000 0.9961; neighbours 4 N at 2.10–2.13 Å, 2 O at 2.22–2.26 Å
Sn ×1 at 0.2250 0.9682 0.2516; neighbours 5 N at 2.11–2.22 Å, 1 O at 2.34 Å
Sn ×1 at 0.7189 0.4706 0.2460; neighbours 3 N at 2.06–2.14 Å, 3 O at 2.18–2.22 Å
Sn ×1 at 0.9773 0.7635 0.7229; neighbours 4 N at 2.07–2.15 Å, 2 O at 2.21–2.41 Å
Sn ×1 at 0.2494 0.2787 0.0297; neighbours 4 N at 2.06–2.16 Å, 2 O at 2.30–2.31 Å
Sn ×1 at 0.2514 0.7846 0.5344; neighbours 6 N at 2.09–2.27 Å
Sn ×1 at 0.5367 0.2503 0.7856; neighbours 6 N at 2.12–2.24 Å
N ×1 at 0.0339 0.0419 0.7761; neighbours 4 Sn at 2.07–2.16 Å
N ×1 at 0.0245 0.2602 0.5325; neighbours 4 Sn at 2.12–2.14 Å
N ×1 at 0.4773 0.0093 0.2371; neighbours 4 Sn at 2.10–2.15 Å
N ×1 at 0.2392 0.4936 0.9613; neighbours 4 Sn at 2.12–2.20 Å
N ×1 at 0.4965 0.4621 0.7323; neighbours 4 Sn at 2.11–2.18 Å
N ×1 at 0.9538 0.7258 0.4600; neighbours 4 Sn at 2.06–2.27 Å
N ×1 at 0.7782 0.5040 0.0453; neighbours 4 Sn at 2.06–2.19 Å
N ×1 at 0.7722 0.2710 0.7242; neighbours 4 Sn at 2.05–2.24 Å
N ×1 at 0.5470 0.9955 0.7749; neighbours 4 Sn at 2.05–2.25 Å
N ×1 at 0.2314 0.7629 0.7769; neighbours 4 Sn at 2.10–2.23 Å
N ×1 at 0.0004 0.7445 0.9596; neighbours 4 Sn at 2.07–2.22 Å
N ×1 at 0.4612 0.2356 0.0050; neighbours 4 Sn at 2.06–2.24 Å
N ×1 at 0.2632 0.2231 0.2572; neighbours 4 Sn at 2.11–2.16 Å
N ×1 at 0.2632 0.5382 0.4903; neighbours 4 Sn at 2.09–2.20 Å
N ×1 at 0.2329 0.7278 0.2703; neighbours 4 Sn at 2.12–2.17 Å
N ×1 at 0.2729 0.0463 0.5375; neighbours 4 Sn at 2.11–2.21 Å
O ×1 at 0.9433 0.9571 0.2249; neighbours 4 Sn at 2.10–2.34 Å
O ×1 at 0.5138 0.5541 0.2853; neighbours 4 Sn at 2.11–2.31 Å
O ×1 at 0.7206 0.9368 0.4550; neighbours 4 Sn at 2.07–2.30 Å
O ×1 at 0.7177 0.7613 0.7101; neighbours 4 Sn at 2.10–2.39 Å
O ×1 at 0.7811 0.2442 0.2280; neighbours 4 Sn at 2.09–2.26 Å
O ×1 at 0.7191 0.4492 0.4921; neighbours 4 Sn at 2.09–2.41 Å
O ×1 at 0.5629 0.7825 0.0191; neighbours 4 Sn at 2.07–2.39 Å
O ×1 at 0.9869 0.2685 0.0439; neighbours 4 Sn at 2.08–2.30 Å
Volume 63.1 Å³ per formula unit, formation energy -0.461 eV/atom

### CaCu3Ir4O12
Space group Im-3 (No. 204), 40 atoms in the conventional cell
Cell: a = 7.436 Å
Ca ×2 at 0.5000 0.5000 0.5000; neighbours 12 O at 2.62 Å
Cu ×6 at 0.0000 0.5000 0.0000; neighbours 4 O at 1.93 Å
Ir ×8 at 0.2500 0.2500 0.7500; neighbours 6 O at 1.99 Å
O ×24 at 0.3274 0.1935 0.5000; neighbours 1 Cu at 1.93 Å, 2 Ir at 1.99 Å, 1 Ca at 2.62 Å
Volume 205.6 Å³ per formula unit, formation energy -1.057 eV/atom